# Relaxed crystal structures (computed, ±0.03 eV per atom)

### Li4Mn5SbP6O24
Space group P1 (No. 1), 40 atoms in the conventional cell
Cell: a = 8.401 Å, b = 8.519 Å, c = 8.626 Å, α = 116.42 °, β = 93.98 °, γ = 117.28 °
Li ×1 at 0.7841 0.9013 0.2385
Li ×1 at 0.2827 0.2008 0.7911
Li ×1 at 0.5630 0.7797 0.6365
Li ×1 at 0.9410 0.5218 0.7762
Mn ×1 at 0.0171 0.9830 0.9668
Mn ×1 at 0.3660 0.7180 0.0493
Mn ×1 at 0.5086 0.1163 0.5570
Mn ×1 at 0.1654 0.3335 0.4766
Mn ×1 at 0.6554 0.2918 0.9802
Sb ×1 at 0.8295 0.6537 0.4454
P ×1 at 0.0691 0.7978 0.2113
P ×1 at 0.3846 0.4488 0.2035
P ×1 at 0.7228 0.2136 0.3377
P ×1 at 0.2918 0.8292 0.7585
P ×1 at 0.5949 0.5625 0.8194
P ×1 at 0.9196 0.1289 0.6805
O ×1 at 0.4357 0.3431 0.0414
O ×1 at 0.6875 0.3101 0.2335
O ×1 at 0.8859 0.6178 0.2090
O ×1 at 0.9979 0.9132 0.1671
O ×1 at 0.2180 0.9321 0.3991
O ×1 at 0.1248 0.6872 0.0509
O ×1 at 0.2233 0.2882 0.2259
O ×1 at 0.3316 0.5919 0.1882
O ×1 at 0.2781 0.6517 0.5855
O ×1 at 0.5476 0.0031 0.2884
O ×1 at 0.1020 0.7892 0.7831
O ×1 at 0.3991 0.3816 0.6680
O ×1 at 0.5611 0.5883 0.3868
O ×1 at 0.8840 0.1844 0.3025
O ×1 at 0.3967 0.0287 0.7503
O ×1 at 0.7547 0.3618 0.5367
O ×1 at 0.6939 0.4569 0.8441
O ×1 at 0.7152 0.7261 0.7744
O ×1 at 0.7317 0.0955 0.7159
O ×1 at 0.8691 0.9460 0.4828
O ×1 at 0.0355 0.1159 0.8141
O ×1 at 0.0418 0.3361 0.6941
O ×1 at 0.4199 0.8672 0.9256
O ×1 at 0.5693 0.6806 0.0042
Volume 461.5 Å³ per formula unit, formation energy -97.25 eV per formula unit

### Li8Mn7SnP12O48
Space group P1 (No. 1), 76 atoms in the conventional cell
Cell: a = 8.284 Å, b = 8.683 Å, c = 11.641 Å, α = 89.90 °, β = 89.65 °, γ = 88.33 °
Li: neighbours 4 O at 1.88–2.15 Å
Mn: neighbours 6 O at 1.82–2.16 Å
Sn: neighbours 6 O at 1.98–2.07 Å
P: neighbours 4 O at 1.50–1.57 Å
O: neighbours 1 P at 1.50–1.57 Å, 0 to 1 Mn at 1.82–2.16 Å, 0 to 1 Li at 1.88–2.15 Å, 0 to 1 Sn at 1.98–2.07 Å
Volume 837.0 Å³ per formula unit, formation energy -181.59 eV per formula unit

### Li4Mn5SnP6O24
Space group P1 (No. 1), 40 atoms in the conventional cell
Cell: a = 8.293 Å, b = 8.518 Å, c = 8.589 Å, α = 60.73 °, β = 89.96 °, γ = 62.64 °
Li ×1 at 0.2359 0.8974 0.3657
Li ×1 at 0.7995 0.1440 0.5978
Li ×1 at 0.7608 0.5174 0.8961
Li ×1 at 0.8012 0.8162 0.2878
Mn ×1 at 0.0755 0.8676 0.0261
Mn ×1 at 0.0324 0.3353 0.3120
Mn ×1 at 0.4888 0.0189 0.4933
Mn ×1 at 0.4774 0.6946 0.1533
Mn ×1 at 0.9862 0.6666 0.6783
Sn ×1 at 0.5437 0.2887 0.8598
P ×1 at 0.2717 0.4672 0.4551
P ×1 at 0.2490 0.7897 0.7493
P ×1 at 0.2162 0.1927 0.0411
P ×1 at 0.7766 0.8103 0.9613
P ×1 at 0.7481 0.2146 0.2395
P ×1 at 0.6931 0.5542 0.5389
O ×1 at 0.0349 0.8787 0.6928
O ×1 at 0.0277 0.3991 0.9136
O ×1 at 0.0989 0.6319 0.4696
O ×1 at 0.2949 0.5835 0.2627
O ×1 at 0.4557 0.3554 0.6059
O ×1 at 0.2486 0.2884 0.4794
O ×1 at 0.2867 0.8305 0.8949
O ×1 at 0.3203 0.8838 0.5865
O ×1 at 0.6672 0.7968 0.1040
O ×1 at 0.2750 0.1711 0.2236
O ×1 at 0.7737 0.0255 0.8755
O ×1 at 0.6499 0.4538 0.1059
O ×1 at 0.3361 0.5498 0.8344
O ×1 at 0.1949 0.0045 0.0923
O ×1 at 0.7067 0.8039 0.8020
O ×1 at 0.3692 0.1825 0.9386
O ×1 at 0.6710 0.1404 0.4061
O ×1 at 0.7187 0.1243 0.1260
O ×1 at 0.7455 0.7145 0.5229
O ×1 at 0.4991 0.6866 0.4029
O ×1 at 0.6904 0.4345 0.7473
O ×1 at 0.8358 0.3931 0.5006
O ×1 at 0.9847 0.6392 0.0742
O ×1 at 0.9581 0.1298 0.3059
Volume 450.0 Å³ per formula unit, formation energy -98.91 eV per formula unit

### Li4MnSn3P4O16
Space group P1 (No. 1), 28 atoms in the conventional cell
Cell: a = 4.746 Å, b = 7.040 Å, c = 10.604 Å, α = 89.73 °, β = 86.93 °, γ = 89.55 °
Li ×1 at 0.0252 0.0131 0.0028
Li ×1 at 0.0279 0.4460 0.0002
Li ×1 at 0.5488 0.5544 0.5051
Li ×1 at 0.5047 0.9780 0.5177
Mn ×1 at 0.9783 0.7007 0.7343
Sn ×1 at 0.5748 0.7813 0.2076
Sn ×1 at 0.4090 0.2138 0.7909
Sn ×1 at 0.1206 0.2762 0.3250
P ×1 at 0.8695 0.2667 0.5757
P ×1 at 0.5915 0.2333 0.0603
P ×1 at 0.3935 0.7532 0.9147
P ×1 at 0.1046 0.7565 0.4415
O ×1 at 0.7297 0.2897 0.4456
O ×1 at 0.7866 0.7744 0.4553
O ×1 at 0.7120 0.7482 0.8963
O ×1 at 0.7423 0.2073 0.9255
O ×1 at 0.2880 0.7830 0.0545
O ×1 at 0.2750 0.2295 0.0411
O ×1 at 0.1803 0.2271 0.5372
O ×1 at 0.2338 0.7695 0.5723
O ×1 at 0.7336 0.0984 0.6492
O ×1 at 0.8084 0.4511 0.6492
O ×1 at 0.6929 0.0614 0.1387
O ×1 at 0.6963 0.4149 0.1167
O ×1 at 0.2525 0.5751 0.8654
O ×1 at 0.2643 0.9202 0.8396
O ×1 at 0.2116 0.5664 0.3835
O ×1 at 0.2445 0.9109 0.3539
Volume 353.8 Å³ per formula unit, formation energy -64.80 eV per formula unit

# Crystal structures of Mn2P3O10 (±7 meV/atom)

A) P-1, 174.9 Å³ per formula unit, energy above the lowest 0 meV/atom; a = 4.684 Å, b = 8.481 Å, c = 8.962 Å, α = 90.1 °, β = 100.7 °, γ = 90.9 °
   Mn: 6 O at 1.85–2.48 Å
   P: 4 O at 1.47–1.60 Å
   O: 1 to 2 P at 1.47–1.60 Å, 0 to 2 Mn at 1.85–2.48 Å
B) P-1, 223.6 Å³ per formula unit, energy above the lowest 56 meV/atom; a = 7.593 Å, b = 8.124 Å, c = 8.506 Å, α = 66.5 °, β = 71.6 °, γ = 72.4 °
   Mn: 5 O at 1.88–2.40 Å
   P: 4 O at 1.48–1.61 Å
   O: 1 to 2 P at 1.48–1.61 Å, 0 to 2 Mn at 1.88–2.40 Å